Crystal structures (calculated, from a machine-learned potential, ±0.05 eV/atom)

### Mg6CdHfO8
Space group P4/mmm (No. 123), 16 atoms in the conventional cell
Cell: a = 4.362 Å, c = 8.834 Å
Hf ×1 at 0.0000 0.0000 0.0000; neighbours 6 O at 2.18–2.31 Å
Mg ×1 at 0.5000 0.5000 0.5000; neighbours 6 O at 2.01–2.18 Å
Mg ×1 at 0.0000 0.0000 0.5000; neighbours 6 O at 2.11–2.18 Å
Mg ×4 at 0.0000 0.5000 0.7339; neighbours 6 O at 2.07–2.35 Å
Cd ×1 at 0.5000 0.5000 0.0000; neighbours 6 O at 2.18–2.41 Å
O ×2 at 0.5000 0.5000 0.7276; neighbours 5 Mg at 2.01–2.18 Å, 1 Cd at 2.41 Å
O ×2 at 0.0000 0.0000 0.7385; neighbours 5 Mg at 2.11–2.18 Å, 1 Hf at 2.31 Å
O ×2 at 0.0000 0.5000 0.0000; neighbours 2 Cd at 2.18 Å, 2 Hf at 2.18 Å, 2 Mg at 2.35 Å
O ×2 at 0.0000 0.5000 0.5000; neighbours 6 Mg at 2.07–2.18 Å
Volume 168.1 Å³ per formula unit, formation energy -2.580 eV/atom
Same arrangement of atoms: Mg6YFeO8, Mg6CuVO8, SrMg6ZnO8, LiMg6CrO8

### CdHfO3
Space group Pnma (No. 62), 20 atoms in the conventional cell
Cell: a = 5.643 Å, b = 7.950 Å, c = 5.480 Å
Hf ×4 at 0.0000 0.0000 0.5000; neighbours 6 O at 2.08–2.10 Å
Cd ×4 at 0.4545 0.2500 0.5095; neighbours 4 O at 2.25–2.37 Å
O ×8 at 0.1921 0.0595 0.8116; neighbours 2 Hf at 2.08 Å, 1 Cd at 2.25 Å
O ×4 at 0.5512 0.2500 0.1113; neighbours 2 Hf at 2.10 Å, 2 Cd at 2.25–2.37 Å
Volume 61.5 Å³ per formula unit, formation energy -2.839 eV/atom

### CdHfO3
Space group R3 (No. 146), 15 atoms in the conventional cell
Cell: a = 5.375 Å, c = 7.685 Å
Hf ×3 at 0.3333 0.6667 0.1660; neighbours 6 O at 2.04–2.14 Å
Cd ×3 at 0.3333 0.6667 0.7339; neighbours 6 O at 2.26–2.45 Å
O ×9 at 0.6807 0.9403 0.3113; neighbours 2 Hf at 2.04–2.14 Å, 2 Cd at 2.26–2.45 Å
Volume 64.1 Å³ per formula unit, formation energy -2.688 eV/atom
Same arrangement of atoms: TlGaO3, CdZrO3, EuLuO3, NdInO3

### CdHg3
Space group Fm-3m (No. 225), 16 atoms in the conventional cell
Cell: a = 7.134 Å
Cd ×4 at 0.0000 0.5000 0.5000; neighbours 8 Hg at 3.09 Å
Hg ×8 at 0.2500 0.7500 0.7500; neighbours 4 Hg at 3.09 Å, 4 Cd at 3.09 Å
Hg ×4 at 0.0000 0.0000 0.5000; neighbours 8 Hg at 3.09 Å
Volume 90.8 Å³ per formula unit, formation energy 0.021 eV/atom
Same arrangement of atoms: In3Pb, ZnSn3, GaSb3, Tl3Si

### CdHg2
Space group Fmmm (No. 69), 12 atoms in the conventional cell
Cell: a = 2.875 Å, b = 5.652 Å, c = 16.396 Å
Cd ×4 at 0.5000 0.5000 0.5000; neighbours 6 Cd at 2.87–3.17 Å, 4 Hg at 3.08 Å
Hg ×8 at 0.0000 0.0000 0.8339; neighbours 8 Hg at 2.87–3.17 Å, 2 Cd at 3.08 Å
Volume 66.6 Å³ per formula unit, formation energy 0.000 eV/atom

### CdHg2
Space group I4/mmm (No. 139), 6 atoms in the conventional cell
Cell: a = 3.921 Å, c = 8.548 Å
Cd ×2 at 0.0000 0.0000 0.0000; neighbours 10 Hg at 2.85–3.12 Å
Hg ×4 at 0.0000 0.0000 0.3330; neighbours 5 Cd at 2.85–3.12 Å, 5 Hg at 2.86–3.11 Å
Volume 65.7 Å³ per formula unit, formation energy -0.034 eV/atom